Relaxed crystal structures (computed, from a machine-learned potential, ±5 kJ/mol per atom)

NaAlH8N4
Space group P2_1/c (No. 14), 56 atoms in the conventional cell
Cell: a = 11.437 Å, b = 5.733 Å, c = 15.965 Å, β = 101.27 °
Na ×4 at 0.4498 0.2000 0.7817; neighbours 5 N at 2.36–2.62 Å
Al ×4 at 0.7133 0.2039 0.6242; neighbours 2 N at 1.97 Å
H ×4 at 0.0394 0.7330 0.5553; neighbours 1 H at 0.74 Å
H ×4 at 0.0697 0.7494 0.5186; neighbours 1 H at 0.74 Å
H ×4 at 0.0284 0.0810 0.8075
H ×4 at 0.3149 0.6895 0.6366; neighbours 1 H at 0.74 Å
H ×4 at 0.5024 0.7010 0.5358
H ×4 at 0.5632 0.7469 0.0473
H ×4 at 0.9876 0.1318 0.7698
H ×4 at 0.6851 0.2038 0.9096; neighbours 1 H at 0.74 Å
N ×4 at 0.1514 0.2089 0.6382; neighbours 1 N at 1.10 Å
N ×4 at 0.5922 0.3097 0.6885; neighbours 1 N at 1.26 Å, 1 Al at 1.97 Å, 2 Na at 2.36–2.49 Å
N ×4 at 0.5934 0.0899 0.6881; neighbours 1 N at 1.26 Å, 1 Al at 1.97 Å, 2 Na at 2.36–2.51 Å
N ×4 at 0.7588 0.7016 0.8219; neighbours 1 N at 1.10 Å, 1 Na at 2.62 Å
Volume 256.6 Å³ per formula unit, formation energy 190 kJ/mol

---

NaAlH8N4
Space group P2_1 (No. 4), 56 atoms in the conventional cell
Cell: a = 9.029 Å, b = 7.698 Å, c = 9.127 Å, β = 111.86 °
Na ×2 at 0.8302 0.2918 0.4499; neighbours 1 H at 2.28 Å, 3 N at 2.33–3.10 Å
Na ×2 at 0.2192 0.7229 0.9847; neighbours 2 H at 2.22–2.31 Å, 2 N at 2.40–2.43 Å
Al ×2 at 0.4263 0.9296 0.3725; neighbours 1 H at 1.66 Å, 2 N at 2.03 Å
Al ×2 at 0.5572 0.0054 0.1270; neighbours 1 H at 1.69 Å, 2 N at 2.01 Å
H ×2 at 0.2695 0.0730 0.1122; neighbours 1 N at 1.02 Å
H ×2 at 0.7309 0.9176 0.4166; neighbours 1 N at 1.03 Å
H ×2 at 0.4298 0.3473 0.1331; neighbours 1 N at 1.05 Å
H ×2 at 0.6123 0.6167 0.3967; neighbours 1 N at 1.05 Å
H ×2 at 0.9199 0.6517 0.7538
H ×2 at 0.0610 0.4349 0.6738
H ×2 at 0.8646 0.0325 0.6809; neighbours 1 N at 1.03 Å
H ×2 at 0.1057 0.0158 0.7813; neighbours 1 N at 1.03 Å
H ×2 at 0.3186 0.6722 0.7887; neighbours 1 Al at 1.69 Å, 2 Na at 2.28–2.31 Å
H ×2 at 0.6703 0.2779 0.7581; neighbours 1 Al at 1.66 Å, 1 Na at 2.22 Å
H ×2 at 0.0445 0.3685 0.7253
H ×2 at 0.9289 0.7341 0.7146
H ×2 at 0.4181 0.1491 0.7949; neighbours 1 N at 1.03 Å
H ×2 at 0.5508 0.8236 0.6745; neighbours 1 N at 1.04 Å
H ×2 at 0.2308 0.1512 0.6590; neighbours 1 N at 1.07 Å
H ×2 at 0.7329 0.8356 0.8234; neighbours 1 N at 1.04 Å
N ×2 at 0.6267 0.8727 0.3319; neighbours 1 H at 1.03 Å, 1 N at 1.44 Å, 2 Al at 2.02 Å
N ×2 at 0.3821 0.1005 0.1906; neighbours 1 H at 1.02 Å, 1 N at 1.45 Å, 2 Al at 2.01–2.04 Å
N ×2 at 0.6171 0.7870 0.7904; neighbours 3 H at 1.04 Å, 1 N at 1.45 Å
N ×2 at 0.3508 0.1884 0.6811; neighbours 3 H at 1.03–1.07 Å, 1 N at 1.44 Å
N ×2 at 0.0895 0.5347 0.4065; neighbours 1 H at 1.03 Å, 1 N at 1.36 Å, 1 Na at 2.33 Å
N ×2 at 0.9478 0.4654 0.0138; neighbours 1 N at 1.17 Å, 1 Na at 2.40 Å
N ×2 at 0.9134 0.9763 0.9499; neighbours 1 N at 1.17 Å, 1 Na at 2.43 Å
N ×2 at 0.0725 0.0234 0.6610; neighbours 1 H at 1.03 Å, 1 N at 1.36 Å, 2 Na at 2.37–3.10 Å
Volume 147.2 Å³ per formula unit, formation energy 125 kJ/mol

---

AlH12N3O15
Space group C2/c (No. 15), 124 atoms in the conventional cell
Cell: a = 11.194 Å, b = 12.073 Å, c = 8.530 Å, β = 94.52 °
Al ×4 at 0.2500 0.7500 0.5000; neighbours 6 O at 1.87–1.88 Å
H ×8 at 0.6920 0.1672 0.7619; neighbours 1 O at 0.98 Å
H ×8 at 0.6323 0.2864 0.7418; neighbours 1 O at 0.98 Å
H ×8 at 0.7885 0.0438 0.4925; neighbours 1 O at 0.99 Å
H ×8 at 0.8909 0.0987 0.6087; neighbours 1 O at 0.99 Å
H ×8 at 0.4622 0.8156 0.5732; neighbours 1 O at 0.99 Å
H ×8 at 0.3796 0.8666 0.7032; neighbours 1 O at 0.98 Å
N ×8 at 0.6465 0.1040 0.0178; neighbours 3 O at 1.25 Å
N ×4 at 0.5000 0.4580 0.7500; neighbours 3 O at 1.24–1.27 Å
O ×8 at 0.6759 0.2289 0.6886; neighbours 2 H at 0.98 Å, 1 Al at 1.88 Å
O ×8 at 0.8290 0.1140 0.5224; neighbours 2 H at 0.99 Å, 1 Al at 1.87 Å
O ×8 at 0.3818 0.8166 0.6127; neighbours 2 H at 0.98 Å, 1 Al at 1.88 Å
O ×8 at 0.7133 0.0698 0.9166; neighbours 1 N at 1.26 Å
O ×8 at 0.6347 0.9519 0.6386; neighbours 1 N at 1.25 Å
O ×8 at 0.5925 0.1937 0.9955; neighbours 1 N at 1.25 Å
O ×4 at 0.5000 0.5632 0.7500; neighbours 1 N at 1.27 Å
O ×8 at 0.5818 0.4081 0.8271; neighbours 1 N at 1.24 Å
Volume 287.3 Å³ per formula unit, formation energy -3074 kJ/mol

---

AlH18N3O18
Space group P2_1/c (No. 14), 160 atoms in the conventional cell
Cell: a = 13.832 Å, b = 9.344 Å, c = 10.832 Å, β = 95.43 °
Al ×2 at 0.0000 0.5000 0.0000; neighbours 6 O at 1.87 Å
Al ×2 at 0.5000 0.5000 0.5000; neighbours 6 O at 1.86–1.89 Å
H ×4 at 0.1485 0.3478 0.0689; neighbours 1 O at 0.98 Å
H ×4 at 0.1035 0.2968 0.9320; neighbours 1 O at 0.98 Å
H ×4 at 0.0504 0.5869 0.2234; neighbours 1 O at 0.99 Å
H ×4 at 0.1247 0.6502 0.1328; neighbours 1 O at 0.99 Å
H ×4 at 0.1346 0.5763 0.8669; neighbours 1 O at 0.98 Å
H ×4 at 0.0586 0.7085 0.8784; neighbours 1 O at 0.99 Å
H ×4 at 0.6498 0.3493 0.5673; neighbours 1 O at 0.98 Å
H ×4 at 0.6119 0.3067 0.4266; neighbours 1 O at 0.99 Å
H ×4 at 0.5612 0.5908 0.7216; neighbours 1 O at 0.99 Å
H ×4 at 0.6344 0.6335 0.6224; neighbours 1 O at 0.99 Å
H ×4 at 0.5959 0.5799 0.3155; neighbours 1 O at 0.98 Å
H ×4 at 0.5568 0.7145 0.3851; neighbours 1 O at 0.99 Å
H ×4 at 0.0742 0.9350 0.9291; neighbours 1 O at 0.98 Å
H ×4 at 0.9652 0.9002 0.8885; neighbours 1 O at 0.98 Å
H ×4 at 0.6016 0.9399 0.4206; neighbours 1 O at 0.98 Å
H ×4 at 0.4894 0.9403 0.3806; neighbours 1 O at 0.97 Å
H ×4 at 0.8180 0.0381 0.8992; neighbours 1 O at 0.97 Å
H ×4 at 0.8107 0.9136 0.9919; neighbours 1 O at 0.97 Å
N ×4 at 0.2018 0.1883 0.7923; neighbours 3 O at 1.24–1.27 Å
N ×4 at 0.7166 0.2823 0.7783; neighbours 3 O at 1.25 Å
N ×4 at 0.6940 0.9904 0.6236; neighbours 3 O at 1.24–1.26 Å
O ×4 at 0.0926 0.3532 0.0060; neighbours 2 H at 0.98 Å, 1 Al at 1.87 Å
O ×4 at 0.0673 0.5884 0.1367; neighbours 2 H at 0.99 Å, 1 Al at 1.87 Å
O ×4 at 0.0712 0.6052 0.8921; neighbours 2 H at 0.98 Å, 1 Al at 1.88 Å
O ×4 at 0.5950 0.3546 0.5027; neighbours 2 H at 0.98 Å, 1 Al at 1.89 Å
O ×4 at 0.5694 0.5934 0.6318; neighbours 2 H at 0.99 Å, 1 Al at 1.86 Å
O ×4 at 0.5704 0.6108 0.3926; neighbours 2 H at 0.98 Å, 1 Al at 1.89 Å
O ×4 at 0.0313 0.8818 0.8681; neighbours 2 H at 0.98 Å
O ×4 at 0.5499 0.8910 0.3688; neighbours 2 H at 0.97 Å
O ×4 at 0.8568 0.9743 0.9541; neighbours 2 H at 0.97 Å
O ×4 at 0.2384 0.3362 0.1945; neighbours 1 N at 1.24 Å
O ×4 at 0.1135 0.2140 0.7933; neighbours 1 N at 1.25 Å
O ×4 at 0.7454 0.6878 0.6052; neighbours 1 N at 1.27 Å
O ×4 at 0.7452 0.1616 0.1838; neighbours 1 N at 1.25 Å
O ×4 at 0.6282 0.2588 0.7843; neighbours 1 N at 1.25 Å
O ×4 at 0.2234 0.7519 0.1322; neighbours 1 N at 1.26 Å
O ×4 at 0.6146 0.5487 0.1614; neighbours 1 N at 1.26 Å
O ×4 at 0.6985 0.0166 0.5121; neighbours 1 N at 1.24 Å
O ×4 at 0.7674 0.0016 0.6991; neighbours 1 N at 1.25 Å
Volume 348.4 Å³ per formula unit, formation energy -4069 kJ/mol